Crystal structures (computed, machine-learned potential, ±1.2 kcal/mol per atom)

### FeB2O4
Space group P2_1/c (No. 14), 56 atoms in the conventional cell
Cell: a = 7.123 Å, b = 7.404 Å, c = 8.594 Å, β = 95.08 °
Fe ×4 at 0.9721 0.7562 0.6434
Fe ×4 at 0.4708 0.2706 0.3907
B ×4 at 0.1996 0.8972 0.8824
B ×4 at 0.6802 0.4287 0.1428
B ×4 at 0.2986 0.4367 0.1380
B ×4 at 0.1791 0.4031 0.6197
O ×4 at 0.2610 0.4390 0.4702
O ×4 at 0.8142 0.4374 0.2817
O ×4 at 0.5056 0.5142 0.8084
O ×4 at 0.6654 0.2489 0.0734
O ×4 at 0.9848 0.1635 0.0786
O ×4 at 0.2699 0.2481 0.7025
O ×4 at 0.7401 0.5681 0.0308
O ×4 at 0.1799 0.5647 0.2135
Volume 56.4 Å³ per formula unit, formation energy -381 kcal/mol

### Na4ZnH16C2P4N2O16
Space group P-1 (No. 2), 45 atoms in the conventional cell
Cell: a = 5.517 Å, b = 6.126 Å, c = 12.328 Å, α = 92.59 °, β = 92.94 °, γ = 93.89 °
Na ×2 at 0.4873 0.9096 0.6884
Na ×2 at 0.8921 0.9022 0.8863
Zn ×1 at 0.5000 0.5000 0.5000
P ×2 at 0.6451 0.3962 0.7508
P ×2 at 0.9965 0.6973 0.6369
H ×2 at 0.0004 0.1093 0.6768
H ×2 at 0.1948 0.2774 0.6194
H ×2 at 0.9080 0.2471 0.5661
H ×2 at 0.3584 0.6550 0.9058
H ×2 at 0.2802 0.6931 0.0253
H ×2 at 0.1887 0.3448 0.9483
H ×2 at 0.3510 0.1757 0.8993
H ×2 at 0.0842 0.4572 0.7787
C ×2 at 0.9557 0.4438 0.7083
N ×2 at 0.0145 0.2562 0.6376
O ×2 at 0.5077 0.3216 0.6420
O ×2 at 0.5772 0.6109 0.8022
O ×2 at 0.6371 0.2047 0.8261
O ×2 at 0.7584 0.7328 0.5737
O ×2 at 0.0591 0.8741 0.7258
O ×2 at 0.2095 0.6771 0.5636
O ×2 at 0.2182 0.6524 0.9513
O ×2 at 0.2055 0.1875 0.9402
Volume 414.6 Å³ per formula unit, formation energy -1539 kcal/mol